## Relaxed crystal structures (computed, machine-learned potential, ±0.03 eV/atom)

Cs2ScAuCl6
Space group Fm-3m (No. 225), 40 atoms in the conventional cell
Cell: a = 10.368 Å
Cs ×8 at 0.2500 0.7500 0.7500; neighbours 12 Cl at 3.67 Å
Sc ×4 at 0.5000 0.5000 0.5000; neighbours 6 Cl at 2.48 Å
Au ×4 at 0.0000 0.5000 0.5000; neighbours 6 Cl at 2.71 Å
Cl ×24 at 0.7388 0.0000 0.0000; neighbours 1 Sc at 2.48 Å, 1 Au at 2.71 Å, 4 Cs at 3.67 Å
Volume 278.6 Å³ per formula unit, formation energy -1.950 eV/atom
Same arrangement of atoms: Sr2CrOsO6, Ca2GaBiO6, K2NaScF6, K2LiMoBr6

Cs2TbAuCl6
Space group Fm-3m (No. 225), 40 atoms in the conventional cell
Cell: a = 10.655 Å
Cs ×8 at 0.7500 0.7500 0.7500; neighbours 12 Cl at 3.77 Å
Tb ×4 at 0.0000 0.5000 0.5000; neighbours 6 Cl at 2.62 Å
Au ×4 at 0.5000 0.0000 0.0000; neighbours 6 Cl at 2.70 Å
Cl ×24 at 0.7463 0.0000 0.5000; neighbours 1 Tb at 2.62 Å, 1 Au at 2.70 Å, 4 Cs at 3.77 Å
Volume 302.4 Å³ per formula unit, formation energy -1.990 eV/atom
Same arrangement of atoms: Ba2NdUO6, Rb2LiTlCl6, Cs2KPrF6, Cs2AgTaI6

Cs2TlAuCl6
Space group I4/mmm (No. 139), 20 atoms in the conventional cell
Cell: a = 7.711 Å, c = 10.174 Å
Cs ×4 at 0.0000 0.5000 0.7500; neighbours 12 Cl at 3.74–3.86 Å
Tl ×2 at 0.0000 0.0000 0.0000; neighbours 6 Cl at 2.50–2.77 Å
Au ×2 at 0.0000 0.0000 0.5000; neighbours 6 Cl at 2.32–2.95 Å
Cl ×8 at 0.2294 0.2294 0.0000; neighbours 1 Tl at 2.50 Å, 1 Au at 2.95 Å, 4 Cs at 3.74 Å
Cl ×4 at 0.5000 0.5000 0.7720; neighbours 1 Au at 2.32 Å, 1 Tl at 2.77 Å, 4 Cs at 3.86 Å
Volume 302.4 Å³ per formula unit, formation energy -1.327 eV/atom
Same arrangement of atoms: Sr2SnNbO6, Rb2LiNiF6, Sr2HfVO6, Rb2LiMnF6

Cs2YAuCl6
Space group Fm-3m (No. 225), 40 atoms in the conventional cell
Cell: a = 10.622 Å
Cs ×8 at 0.7500 0.2500 0.7500; neighbours 12 Cl at 3.76 Å
Y ×4 at 0.0000 0.5000 0.0000; neighbours 6 Cl at 2.61 Å
Au ×4 at 0.5000 0.5000 0.0000; neighbours 6 Cl at 2.71 Å
Cl ×24 at 0.7453 0.0000 0.0000; neighbours 1 Y at 2.61 Å, 1 Au at 2.71 Å, 4 Cs at 3.76 Å
Volume 299.6 Å³ per formula unit, formation energy -2.011 eV/atom
Same arrangement of atoms: Na2LiAlH6, Ba2CoMoO6, Sr2LaNbO6, Cs2YInI6

K2CuAuCl6
Space group I4/mmm (No. 139), 20 atoms in the conventional cell
Cell: a = 6.975 Å, c = 10.416 Å
K ×4 at 0.5000 0.0000 0.2500; neighbours 12 Cl at 3.51–3.59 Å
Cu ×2 at 0.0000 0.0000 0.5000; neighbours 6 Cl at 2.18–2.62 Å
Au ×2 at 0.0000 0.0000 0.0000; neighbours 4 Cl at 2.32 Å
Cl ×8 at 0.7349 0.7349 0.5000; neighbours 1 Au at 2.32 Å, 1 Cu at 2.62 Å, 4 K at 3.59 Å
Cl ×4 at 0.0000 0.0000 0.2907; neighbours 1 Cu at 2.18 Å, 4 K at 3.51 Å
Volume 253.4 Å³ per formula unit, formation energy -1.214 eV/atom
Same arrangement of atoms: Cs2AgAuCl6, Rb2HgAuF6

Na2CuAuCl6
Space group P1 (No. 1), 10 atoms in the conventional cell
Cell: a = 6.437 Å, b = 6.860 Å, c = 6.915 Å, α = 67.91 °, β = 63.34 °, γ = 65.30 °
Na ×1 at 0.2156 0.2127 0.3805; neighbours 6 Cl at 2.69–3.04 Å
Na ×1 at 0.6809 0.6868 0.8917; neighbours 6 Cl at 2.67–3.15 Å
Cu ×1 at 0.5106 0.5159 0.4743; neighbours 5 Cl at 2.16–2.91 Å
Au ×1 at 0.0091 0.0113 0.9690; neighbours 4 Cl at 2.30 Å
Cl ×1 at 0.7506 0.4186 0.6565; neighbours 1 Cu at 2.16 Å, 2 Na at 2.67–2.82 Å
Cl ×1 at 0.6631 0.9038 0.1853; neighbours 1 Au at 2.30 Å, 2 Na at 2.86–2.88 Å, 1 Cu at 2.91 Å
Cl ×1 at 0.2984 0.6010 0.2676; neighbours 1 Cu at 2.17 Å, 2 Na at 2.69–2.74 Å
Cl ×1 at 0.1133 0.8000 0.7275; neighbours 1 Au at 2.31 Å, 1 Cu at 2.79 Å, 2 Na at 2.82–3.04 Å
Cl ×1 at 0.8969 0.2401 0.1941; neighbours 1 Au at 2.30 Å, 2 Na at 2.79–3.15 Å, 1 Cu at 2.83 Å
Cl ×1 at 0.3614 0.1098 0.7535; neighbours 1 Au at 2.30 Å, 2 Na at 2.87 Å
Volume 241.1 Å³ per formula unit, formation energy -1.113 eV/atom

CuAuClO2
Space group P-1 (No. 2), 10 atoms in the conventional cell
Cell: a = 3.837 Å, b = 5.324 Å, c = 7.725 Å, α = 78.51 °, β = 79.01 °, γ = 80.75 °
Cu ×1 at 0.0000 0.0000 0.0000; neighbours 4 O at 1.92 Å
Cu ×1 at 0.5000 0.5000 0.0000; neighbours 4 O at 1.96–1.99 Å
Au ×2 at 0.3621 0.9815 0.2971; neighbours 2 O at 1.96–1.98 Å, 2 Cl at 2.30–2.36 Å
Cl ×2 at 0.3836 0.2888 0.4646; neighbours 2 Au at 2.30–2.36 Å
O ×2 at 0.2443 0.7370 0.1604; neighbours 2 Cu at 1.92–1.96 Å, 1 Au at 1.98 Å
O ×2 at 0.8373 0.7558 0.8874; neighbours 2 Cu at 1.94–1.99 Å, 1 Au at 1.96 Å
Volume 75.3 Å³ per formula unit, formation energy -0.263 eV/atom

Rb2DyAuCl6
Space group Fm-3m (No. 225), 40 atoms in the conventional cell
Cell: a = 10.574 Å
Rb ×8 at 0.7500 0.7500 0.2500; neighbours 12 Cl at 3.74 Å
Dy ×4 at 0.0000 0.5000 0.0000; neighbours 6 Cl at 2.60 Å
Au ×4 at 0.0000 0.5000 0.5000; neighbours 6 Cl at 2.68 Å
Cl ×24 at 0.7462 0.0000 0.0000; neighbours 1 Dy at 2.60 Å, 1 Au at 2.68 Å, 4 Rb at 3.74 Å
Volume 295.6 Å³ per formula unit, formation energy -1.932 eV/atom
Same arrangement of atoms: Sr2FeZrO6, Cs2CuMoI6, Na2LiVF6, K2NaBiCl6

---

## Relaxed crystal structures (±5 kJ/mol per atom)

### K2ErAuCl6
Space group Fm-3m (No. 225), 40 atoms in the conventional cell
Cell: a = 10.508 Å
K ×8 at 0.2500 0.2500 0.7500; neighbours 12 Cl at 3.72 Å
Er ×4 at 0.0000 0.0000 0.0000; neighbours 6 Cl at 2.58 Å
Au ×4 at 0.0000 0.0000 0.5000; neighbours 6 Cl at 2.68 Å
Cl ×24 at 0.2454 0.0000 0.0000; neighbours 1 Er at 2.58 Å, 1 Au at 2.68 Å, 4 K at 3.72 Å
Volume 290.1 Å³ per formula unit, formation energy -1820 kJ/mol

---

### Rb2GaAuCl6
Space group Fm-3m (No. 225), 40 atoms in the conventional cell
Cell: a = 10.054 Å
Rb ×8 at 0.7500 0.7500 0.7500; neighbours 12 Cl at 3.56 Å
Ga ×4 at 0.5000 0.5000 0.0000; neighbours 6 Cl at 2.36 Å
Au ×4 at 0.5000 0.0000 0.0000; neighbours 6 Cl at 2.67 Å
Cl ×24 at 0.7347 0.0000 0.5000; neighbours 1 Ga at 2.36 Å, 1 Au at 2.67 Å, 4 Rb at 3.56 Å
Volume 254.1 Å³ per formula unit, formation energy -1385 kJ/mol

---

### K2GdAuCl6
Space group Fm-3m (No. 225), 40 atoms in the conventional cell
Cell: a = 10.606 Å
K ×8 at 0.2500 0.7500 0.7500; neighbours 12 Cl at 3.75 Å
Gd ×4 at 0.0000 0.0000 0.5000; neighbours 6 Cl at 2.63 Å
Au ×4 at 0.5000 0.5000 0.0000; neighbours 6 Cl at 2.68 Å
Cl ×24 at 0.2477 0.5000 0.0000; neighbours 1 Gd at 2.63 Å, 1 Au at 2.68 Å, 4 K at 3.75 Å
Volume 298.3 Å³ per formula unit, formation energy -1790 kJ/mol

---

### KAuH2Cl4O2
Space group Pbcn (No. 60), 40 atoms in the conventional cell
Cell: a = 11.651 Å, b = 9.602 Å, c = 7.100 Å
K ×4 at 0.0000 0.3665 0.7500; neighbours 4 O at 2.79 Å, 6 Cl at 3.24–3.93 Å
H ×8 at 0.2814 0.0726 0.9236; neighbours 1 O at 0.98 Å
Au ×4 at 0.5000 0.4065 0.7500; neighbours 4 Cl at 2.28 Å
Cl ×8 at 0.1282 0.0748 0.6622; neighbours 1 Au at 2.29 Å, 1 K at 3.24 Å
Cl ×8 at 0.3744 0.2391 0.6533; neighbours 1 Au at 2.28 Å, 2 K at 3.37–3.93 Å
O ×8 at 0.3626 0.0549 0.9471; neighbours 1 H at 0.98 Å, 2 K at 2.79 Å
Volume 198.6 Å³ per formula unit, formation energy -623 kJ/mol